Relaxed crystal structures (calculated, ±1.2 kcal/mol per atom)

AlGa2BiB4O12
Space group C2 (No. 5), 40 atoms in the conventional cell
Cell: a = 7.321 Å, b = 9.414 Å, c = 5.983 Å, β = 113.51 °
Al ×2 at 0.0000 0.5548 0.0000; neighbours 6 O at 1.87–1.94 Å
Ga ×4 at 0.2752 0.7225 0.4442; neighbours 6 O at 1.91–2.00 Å
Bi ×2 at 0.0000 0.0002 0.0000; neighbours 6 O at 2.35–2.40 Å
B ×4 at 0.2221 0.2782 0.0554; neighbours 3 O at 1.37 Å
B ×2 at 0.0000 0.9450 0.5000; neighbours 3 O at 1.36 Å
B ×2 at 0.0000 0.5004 0.5000; neighbours 3 O at 1.38 Å
O ×4 at 0.8002 0.7038 0.9151; neighbours 1 B at 1.38 Å, 1 Al at 1.94 Å, 1 Ga at 2.00 Å
O ×2 at 0.0000 0.0907 0.5000; neighbours 1 B at 1.37 Å, 2 Ga at 1.98 Å
O ×4 at 0.9326 0.5726 0.6541; neighbours 1 B at 1.39 Å, 1 Al at 1.93 Å, 1 Ga at 1.98 Å
O ×2 at 0.0000 0.3539 0.5000; neighbours 1 B at 1.38 Å, 2 Ga at 1.98 Å
O ×4 at 0.8016 0.4221 0.9711; neighbours 1 B at 1.37 Å, 1 Al at 1.87 Å, 1 Bi at 2.40 Å
O ×4 at 0.0917 0.8770 0.3722; neighbours 1 B at 1.36 Å, 1 Ga at 1.91 Å, 1 Bi at 2.36 Å
O ×4 at 0.1713 0.2014 0.2165; neighbours 1 B at 1.37 Å, 1 Ga at 1.92 Å, 1 Bi at 2.35 Å
Volume 189.0 Å³ per formula unit, formation energy -1164 kcal/mol

---

Al8BC5
Space group R-3m (No. 166), 42 atoms in the conventional cell
Cell: a = 3.356 Å, c = 50.585 Å
Al ×6 at 0.3333 0.6667 0.0197; neighbours 4 C at 1.91–2.18 Å, 6 Al at 2.78–2.97 Å
Al ×6 at 0.6667 0.3333 0.1888; neighbours 1 C at 1.93 Å, 3 B at 2.24 Å, 6 Al at 2.96 Å
Al ×6 at 0.3333 0.6667 0.1004; neighbours 4 C at 1.96–2.17 Å, 6 Al at 2.67–2.96 Å
Al ×6 at 0.6667 0.3333 0.2693; neighbours 4 C at 1.97–2.14 Å, 6 Al at 2.67–2.97 Å
B ×3 at 0.3333 0.6667 0.1667; neighbours 6 Al at 2.24 Å
C ×6 at 0.3333 0.6667 0.0574; neighbours 5 Al at 1.91–2.17 Å
C ×6 at 0.6667 0.3333 0.2269; neighbours 5 Al at 1.93–2.14 Å
C ×3 at 0.0000 0.0000 0.0000; neighbours 6 Al at 2.18 Å
Volume 164.5 Å³ per formula unit, formation energy -64 kcal/mol

---

AlH18B2C4N
Space group C2/c (No. 15), 208 atoms in the conventional cell
Cell: a = 8.654 Å, b = 12.762 Å, c = 15.803 Å, β = 93.58 °
Al ×8 at 0.3584 0.8793 0.2024; neighbours 4 H at 1.77–1.82 Å, 2 N at 1.95 Å, 2 B at 2.19 Å
B ×8 at 0.2592 0.0135 0.1316; neighbours 4 H at 1.19–1.26 Å, 1 Al at 2.19 Å
B ×8 at 0.6863 0.2543 0.1816; neighbours 4 H at 1.19–1.26 Å, 1 Al at 2.19 Å
H ×8 at 0.2897 0.9280 0.0983; neighbours 1 B at 1.25 Å, 1 Al at 1.82 Å
H ×8 at 0.1221 0.0200 0.1352; neighbours 1 B at 1.19 Å
H ×8 at 0.3175 0.0149 0.2068; neighbours 1 B at 1.26 Å, 1 Al at 1.77 Å
H ×8 at 0.3258 0.0805 0.0959; neighbours 1 B at 1.19 Å
H ×8 at 0.6595 0.3400 0.2158; neighbours 1 B at 1.25 Å, 1 Al at 1.82 Å
H ×8 at 0.3299 0.7465 0.1734; neighbours 1 B at 1.26 Å, 1 Al at 1.77 Å
H ×8 at 0.6560 0.1871 0.2301; neighbours 1 B at 1.19 Å
H ×8 at 0.6245 0.2541 0.1118; neighbours 1 B at 1.20 Å
H ×8 at 0.5687 0.9639 0.0641; neighbours 1 C at 1.09 Å
H ×8 at 0.5836 0.0378 0.1571; neighbours 1 C at 1.09 Å
H ×8 at 0.8491 0.9089 0.0903; neighbours 1 C at 1.09 Å
H ×8 at 0.8604 0.9852 0.1836; neighbours 1 C at 1.09 Å
H ×8 at 0.8247 0.0456 0.0842; neighbours 1 C at 1.09 Å
H ×8 at 0.5811 0.7099 0.1758; neighbours 1 C at 1.09 Å
H ×8 at 0.7461 0.7674 0.1389; neighbours 1 C at 1.09 Å
H ×8 at 0.6045 0.8139 0.0025; neighbours 1 C at 1.09 Å
H ×8 at 0.5763 0.6806 0.0260; neighbours 1 C at 1.09 Å
H ×8 at 0.4280 0.7718 0.0411; neighbours 1 C at 1.09 Å
C ×8 at 0.6261 0.9672 0.1275; neighbours 2 H at 1.09 Å, 1 N at 1.50 Å, 1 C at 1.52 Å
C ×8 at 0.8000 0.9762 0.1213; neighbours 3 H at 1.09 Å, 1 C at 1.52 Å
C ×8 at 0.6203 0.7740 0.1368; neighbours 2 H at 1.09 Å, 1 N at 1.50 Å, 1 C at 1.52 Å
C ×8 at 0.5532 0.7604 0.0464; neighbours 3 H at 1.09 Å, 1 C at 1.52 Å
N ×8 at 0.5762 0.8749 0.1773; neighbours 2 C at 1.50 Å, 2 Al at 1.95 Å
Volume 217.7 Å³ per formula unit, formation energy -110 kcal/mol

---

ZnAlH21B5C6N5O10
Space group Cc (No. 9), 196 atoms in the conventional cell
Cell: a = 16.436 Å, b = 7.492 Å, c = 14.767 Å, β = 114.67 °
Al ×4 at 0.8982 0.4791 0.0401; neighbours 4 O at 1.73 Å
Zn ×4 at 0.1046 0.9530 0.7249; neighbours 5 N at 2.05–2.25 Å
B ×4 at 0.0162 0.4427 0.9348; neighbours 3 O at 1.34–1.40 Å
B ×4 at 0.9973 0.4886 0.7652; neighbours 3 O at 1.34–1.39 Å
B ×4 at 0.1509 0.4472 0.8995; neighbours 4 O at 1.46–1.48 Å
B ×4 at 0.3073 0.3332 0.9716; neighbours 3 O at 1.34–1.40 Å
B ×4 at 0.2816 0.6546 0.9712; neighbours 3 O at 1.34–1.40 Å
H ×4 at 0.0330 0.0439 0.9391; neighbours 1 C at 1.09 Å
H ×4 at 0.0268 0.8241 0.8928; neighbours 1 C at 1.09 Å
H ×4 at 0.8940 0.9886 0.7861; neighbours 1 C at 1.09 Å
H ×4 at 0.9592 0.1600 0.7681; neighbours 1 C at 1.09 Å
H ×4 at 0.2654 0.6642 0.7795; neighbours 1 C at 1.09 Å
H ×4 at 0.2392 0.5916 0.6562; neighbours 1 C at 1.09 Å
H ×4 at 0.2199 0.9048 0.5994; neighbours 1 C at 1.09 Å
H ×4 at 0.3292 0.8688 0.6907; neighbours 1 C at 1.09 Å
H ×4 at 0.2971 0.2149 0.6786; neighbours 1 C at 1.09 Å
H ×4 at 0.2495 0.2864 0.7609; neighbours 1 C at 1.09 Å
H ×4 at 0.1499 0.3646 0.5863; neighbours 1 C at 1.09 Å
H ×4 at 0.1474 0.1413 0.5510; neighbours 1 C at 1.09 Å
H ×4 at 0.1635 0.8858 0.9090; neighbours 1 N at 1.02 Å
H ×4 at 0.1507 0.1035 0.8958; neighbours 1 N at 1.02 Å
H ×4 at 0.9236 0.9715 0.6309; neighbours 1 N at 1.02 Å
H ×4 at 0.9488 0.7914 0.6978; neighbours 1 N at 1.02 Å
H ×4 at 0.1171 0.6127 0.7199; neighbours 1 N at 1.02 Å
H ×4 at 0.0935 0.6826 0.6076; neighbours 1 N at 1.02 Å
H ×4 at 0.0193 0.1911 0.5808; neighbours 1 N at 1.02 Å
H ×4 at 0.0776 0.2839 0.6886; neighbours 1 N at 1.02 Å
H ×4 at 0.2929 0.0054 0.8089; neighbours 1 N at 1.02 Å
C ×4 at 0.0347 0.9643 0.8779; neighbours 2 H at 1.09 Å, 1 N at 1.47 Å, 1 C at 1.52 Å
C ×4 at 0.9571 0.0170 0.7808; neighbours 2 H at 1.09 Å, 1 N at 1.47 Å, 1 C at 1.52 Å
C ×4 at 0.2277 0.6967 0.7008; neighbours 2 H at 1.09 Å, 1 N at 1.47 Å, 1 C at 1.51 Å
C ×4 at 0.2591 0.8737 0.6780; neighbours 2 H at 1.09 Å, 1 N at 1.47 Å, 1 C at 1.51 Å
C ×4 at 0.2421 0.1941 0.7009; neighbours 2 H at 1.09 Å, 1 N at 1.47 Å, 1 C at 1.52 Å
C ×4 at 0.1534 0.2277 0.6126; neighbours 2 H at 1.09 Å, 1 N at 1.47 Å, 1 C at 1.52 Å
N ×4 at 0.1204 0.9837 0.8695; neighbours 2 H at 1.02 Å, 1 C at 1.47 Å, 1 Zn at 2.05 Å
N ×4 at 0.9658 0.9222 0.6985; neighbours 2 H at 1.02 Å, 1 C at 1.47 Å, 1 Zn at 2.16 Å
N ×4 at 0.1325 0.7094 0.6808; neighbours 2 H at 1.02 Å, 1 C at 1.47 Å, 1 Zn at 2.05 Å
N ×4 at 0.0795 0.1865 0.6410; neighbours 2 H at 1.02 Å, 1 C at 1.47 Å, 1 Zn at 2.08 Å
N ×4 at 0.2433 0.0128 0.7390; neighbours 1 H at 1.02 Å, 2 C at 1.47 Å, 1 Zn at 2.25 Å
O ×4 at 0.9808 0.4249 0.0012; neighbours 1 B at 1.34 Å, 1 Al at 1.73 Å
O ×4 at 0.9629 0.4949 0.8367; neighbours 2 B at 1.39 Å
O ×4 at 0.9434 0.5265 0.6701; neighbours 1 B at 1.34 Å, 1 Al at 1.75 Å
O ×4 at 0.1047 0.4071 0.9628; neighbours 2 B at 1.36–1.46 Å
O ×4 at 0.0856 0.4454 0.7935; neighbours 2 B at 1.37–1.48 Å
O ×4 at 0.2181 0.3094 0.9149; neighbours 2 B at 1.36–1.46 Å
O ×4 at 0.1918 0.6249 0.9223; neighbours 2 B at 1.36–1.47 Å
O ×4 at 0.8657 0.6979 0.0036; neighbours 1 B at 1.34 Å, 1 Al at 1.74 Å
O ×4 at 0.3398 0.5080 0.9968; neighbours 2 B at 1.40 Å
O ×4 at 0.3126 0.8221 0.9950; neighbours 1 B at 1.34 Å, 1 Al at 1.74 Å
Volume 413.1 Å³ per formula unit, formation energy -1224 kcal/mol